## Relaxed crystal structure (calculated, ±5 kJ/mol per atom)

LaCo12B6
Space group R-3m (No. 166), 57 atoms in the conventional cell
Cell: a = 9.446 Å, c = 7.430 Å
La ×3 at 0.0000 0.0000 0.0000
Co ×18 at 0.3661 0.3661 0.5000
Co ×18 at 0.1816 0.0908 0.6312
B ×18 at 0.7061 0.8531 0.6231
Volume 191.4 Å³ per formula unit, formation energy -542 kJ/mol
Same arrangement of atoms: YNi12B6, GdNi12B6, SrNi12B6, EuNi12B6